Relaxed crystal structures (calculated, from a machine-learned potential, ±1.2 kcal/mol per atom)

### NdZnSn
Space group P6_3/mmc (No. 194), 12 atoms in the conventional cell
Cell: a = 4.501 Å, c = 16.334 Å
Nd ×2 at 0.0000 0.0000 0.7500; neighbours 6 Zn at 3.02 Å, 6 Sn at 3.40 Å, 8 Nd at 4.08–4.50 Å
Nd ×2 at 0.0000 0.0000 0.5000; neighbours 6 Sn at 3.21 Å, 6 Zn at 3.63 Å, 8 Nd at 4.08–4.50 Å
Zn ×4 at 0.6667 0.3333 0.8446; neighbours 3 Sn at 2.68 Å, 6 Nd at 3.02–3.63 Å
Sn ×4 at 0.6667 0.3333 0.1158; neighbours 3 Zn at 2.68 Å, 6 Nd at 3.21–3.40 Å
Volume 71.6 Å³ per formula unit, formation energy -53 kcal/mol

### Sr3Nd
Space group P6_3/mmc (No. 194), 8 atoms in the conventional cell
Cell: a = 8.194 Å, c = 6.640 Å
Sr ×6 at 0.1712 0.3425 0.2500; neighbours 8 Sr at 3.99–4.21 Å, 4 Nd at 4.04–4.10 Å
Nd ×2 at 0.3333 0.6667 0.7500; neighbours 12 Sr at 4.04–4.10 Å
Volume 193.1 Å³ per formula unit, formation energy 18 kcal/mol

### TbNd
Space group P-6m2 (No. 187), 2 atoms in the conventional cell
Cell: a = 3.598 Å, c = 5.780 Å
Tb ×1 at 0.3333 0.6667 0.5000; neighbours 6 Nd at 3.56 Å, 6 Tb at 3.60 Å
Nd ×1 at 0.6667 0.3333 0.0000; neighbours 6 Tb at 3.56 Å, 6 Nd at 3.60 Å
Volume 64.8 Å³ per formula unit, formation energy 1 kcal/mol

### Tb3Nd
Space group P6_3/mmc (No. 194), 8 atoms in the conventional cell
Cell: a = 7.181 Å, c = 5.727 Å
Tb ×6 at 0.6682 0.8341 0.2500; neighbours 8 Tb at 3.53–3.61 Å, 4 Nd at 3.54–3.59 Å
Nd ×2 at 0.6667 0.3333 0.2500; neighbours 12 Tb at 3.54–3.59 Å
Volume 127.9 Å³ per formula unit, formation energy 1 kcal/mol